Relaxed crystal structures (calculated, ±5 kJ/mol per atom)

### K2Na2MgLa2Nb2O10
Space group P1 (No. 1), 19 atoms in the conventional cell
Cell: a = 5.677 Å, b = 5.744 Å, c = 8.685 Å, α = 84.72 °, β = 89.33 °, γ = 89.74 °
K ×1 at 0.7324 0.6777 0.9330; neighbours 8 O at 2.55–3.30 Å
K ×1 at 0.2462 0.2795 0.9892; neighbours 10 O at 2.72–3.51 Å
Na ×1 at 0.2444 0.7541 0.7859; neighbours 5 O at 2.18–2.45 Å
Na ×1 at 0.7578 0.9580 0.1509; neighbours 5 O at 2.16–3.03 Å
La ×1 at 0.2512 0.2752 0.5310; neighbours 8 O at 2.47–2.69 Å
La ×1 at 0.7500 0.7541 0.5332; neighbours 8 O at 2.48–2.72 Å
Mg ×1 at 0.7539 0.3011 0.3534; neighbours 4 O at 2.09–2.18 Å
Nb ×1 at 0.2546 0.7981 0.2729; neighbours 5 O at 1.83–2.00 Å
Nb ×1 at 0.7479 0.2324 0.7391; neighbours 5 O at 1.94–2.02 Å
O ×1 at 0.2563 0.8079 0.0620; neighbours 1 Nb at 1.83 Å, 1 Na at 2.45 Å, 4 K at 2.72–3.30 Å
O ×1 at 0.7479 0.2329 0.9635; neighbours 1 Nb at 1.95 Å, 1 Na at 2.16 Å, 4 K at 2.55–3.23 Å
O ×1 at 0.4907 0.0301 0.3324; neighbours 1 Nb at 2.00 Å, 1 Mg at 2.18 Å, 1 Na at 2.24 Å, 2 La at 2.68 Å, 1 K at 3.49 Å
O ×1 at 0.0142 0.5642 0.3359; neighbours 1 Nb at 1.96 Å, 1 Mg at 2.11 Å, 2 La at 2.58–2.64 Å, 1 Na at 3.03 Å
O ×1 at 0.5119 0.0072 0.6921; neighbours 1 Nb at 1.94 Å, 1 Na at 2.20 Å, 2 La at 2.48 Å, 2 K at 2.97–3.47 Å
O ×1 at 0.0162 0.0334 0.3304; neighbours 1 Nb at 2.00 Å, 1 Mg at 2.16 Å, 1 Na at 2.23 Å, 2 La at 2.69–2.72 Å, 1 K at 3.41 Å
O ×1 at 0.4952 0.5630 0.3338; neighbours 1 Nb at 1.96 Å, 1 Mg at 2.09 Å, 2 La at 2.59–2.65 Å, 1 Na at 3.03 Å
O ×1 at 0.5025 0.4868 0.7089; neighbours 1 Nb at 2.02 Å, 1 Na at 2.26 Å, 2 La at 2.49–2.51 Å, 2 K at 2.68–2.98 Å
O ×1 at 0.9917 0.4872 0.7087; neighbours 1 Nb at 2.02 Å, 1 Na at 2.26 Å, 2 La at 2.48–2.51 Å, 2 K at 2.73–3.00 Å
O ×1 at 0.9851 0.0072 0.6890; neighbours 1 Nb at 1.94 Å, 1 Na at 2.18 Å, 2 La at 2.47 Å, 2 K at 3.06–3.51 Å
Volume 282.0 Å³ per formula unit, formation energy -4844 kJ/mol

---

### KFeHBP2O9
Space group P-1 (No. 2), 30 atoms in the conventional cell
Cell: a = 5.135 Å, b = 8.015 Å, c = 8.297 Å, α = 87.38 °, β = 80.18 °, γ = 86.63 °
K ×2 at 0.7230 0.3244 0.1131; neighbours 10 O at 2.75–3.01 Å
Fe ×2 at 0.2667 0.1971 0.8104; neighbours 6 O at 1.96–2.06 Å
B ×2 at 0.1214 0.2632 0.4470; neighbours 4 O at 1.45–1.48 Å
P ×2 at 0.2006 0.5785 0.3008; neighbours 4 O at 1.51–1.55 Å
P ×2 at 0.2191 0.0603 0.1866; neighbours 4 O at 1.51–1.56 Å
H ×2 at 0.4667 0.1590 0.5058; neighbours 1 O at 0.96 Å
O ×2 at 0.0294 0.4103 0.7931; neighbours 1 P at 1.52 Å, 1 Fe at 2.05 Å, 2 K at 2.75–2.92 Å
O ×2 at 0.0501 0.1415 0.3396; neighbours 1 B at 1.45 Å, 1 P at 1.56 Å, 1 K at 3.01 Å
O ×2 at 0.0678 0.9158 0.1476; neighbours 1 P at 1.51 Å, 1 Fe at 1.96 Å, 1 K at 2.98 Å
O ×2 at 0.1299 0.6743 0.4616; neighbours 1 B at 1.45 Å, 1 P at 1.55 Å
O ×2 at 0.2485 0.1960 0.0493; neighbours 1 P at 1.53 Å, 1 Fe at 1.97 Å, 2 K at 2.80–2.84 Å
O ×2 at 0.2716 0.3941 0.3469; neighbours 1 B at 1.48 Å, 1 P at 1.55 Å, 1 K at 2.80 Å
O ×2 at 0.2899 0.1894 0.5599; neighbours 1 H at 0.96 Å, 1 B at 1.46 Å, 1 Fe at 2.06 Å
O ×2 at 0.4507 0.6417 0.2001; neighbours 1 P at 1.51 Å, 1 Fe at 1.99 Å, 2 K at 2.88 Å
O ×2 at 0.4932 0.0052 0.2238; neighbours 1 P at 1.53 Å, 1 Fe at 1.98 Å, 1 K at 2.92 Å
Volume 167.8 Å³ per formula unit, formation energy -3423 kJ/mol